# Relaxed crystal structures (computed, ±1.2 kcal/mol per atom)

### LaNi2Al5
Space group Immm (No. 71), 16 atoms in the conventional cell
Cell: a = 4.010 Å, b = 7.020 Å, c = 9.661 Å
La ×2; neighbours 4 Ni at 3.25 Å, 14 Al at 3.34–3.55 Å, 2 La at 4.01 Å
Al ×2; neighbours 2 Ni at 2.27 Å, 8 Al at 2.86 Å, 2 La at 3.51 Å
Al ×8; neighbours 3 Ni at 2.40–2.51 Å, 5 Al at 2.66–2.86 Å, 3 La at 3.34–3.55 Å
Ni ×4; neighbours 7 Al at 2.27–2.51 Å, 2 La at 3.25 Å
Volume 136.0 Å³ per formula unit, formation energy -114 kcal/mol

---

### CaCuH4C4O8
Space group P2/c (No. 13), 36 atoms in the conventional cell
Cell: a = 7.245 Å, b = 8.362 Å, c = 6.418 Å, β = 96.82 °
Ca ×2; neighbours 8 O at 2.29–2.57 Å
Cu ×2; neighbours 4 O at 1.96 Å
H ×4; neighbours 1 C at 1.10 Å
H ×4; neighbours 1 C at 1.09 Å
C ×4; neighbours 1 H at 1.09 Å, 2 O at 1.23–1.28 Å
C ×4; neighbours 1 H at 1.10 Å, 2 O at 1.25–1.26 Å
O ×4; neighbours 1 C at 1.23 Å, 1 Ca at 2.29 Å
O ×4; neighbours 1 C at 1.25 Å, 2 Ca at 2.37–2.55 Å
O ×4; neighbours 1 C at 1.28 Å, 1 Cu at 1.96 Å
O ×4; neighbours 1 C at 1.26 Å, 1 Cu at 1.97 Å, 1 Ca at 2.57 Å
Volume 193.1 Å³ per formula unit, formation energy -537 kcal/mol

---

### KMnBiWO6
Space group R3m (No. 160), 30 atoms in the conventional cell
Cell: a = 5.826 Å, c = 13.984 Å
K ×3; neighbours 12 O at 2.73–3.04 Å
Mn ×3; neighbours 6 O at 2.08–2.27 Å
Bi ×3; neighbours 3 O at 2.12 Å
W ×3; neighbours 6 O at 1.80–2.11 Å
O ×9; neighbours 1 Mn at 2.08 Å, 1 W at 2.11 Å, 1 Bi at 2.12 Å, 2 K at 2.93 Å
O ×9; neighbours 1 W at 1.80 Å, 1 Mn at 2.27 Å, 2 K at 2.73–3.04 Å
Volume 137.0 Å³ per formula unit, formation energy -461 kcal/mol

---

### MoN
Space group P6_3mc (No. 186), 4 atoms in the conventional cell
Cell: a = 2.945 Å, c = 6.182 Å
Mo ×2; neighbours 4 N at 1.95–2.05 Å
N ×2; neighbours 4 Mo at 1.95–2.05 Å
Volume 23.2 Å³ per formula unit, formation energy -4 kcal/mol

---

### SmTmRu2
Space group Fm-3m (No. 225), 16 atoms in the conventional cell
Cell: a = 6.742 Å
Sm ×4; neighbours 8 Ru at 2.92 Å, 6 Tm at 3.37 Å, 12 Sm at 4.77 Å
Tm ×4; neighbours 8 Ru at 2.92 Å, 6 Sm at 3.37 Å
Ru ×8; neighbours 4 Tm at 2.92 Å, 4 Sm at 2.92 Å, 6 Ru at 3.37 Å
Volume 76.6 Å³ per formula unit, formation energy -25 kcal/mol

---

### Zn2BiWO6
Space group P1 (No. 1), 10 atoms in the conventional cell
Cell: a = 5.236 Å, b = 5.285 Å, c = 5.532 Å, α = 107.05 °, β = 90.66 °, γ = 91.77 °
Zn ×1; neighbours 5 O at 1.96–2.26 Å
Zn ×1; neighbours 4 O at 1.93–2.15 Å
Bi ×1; neighbours 5 O at 2.14–2.76 Å
W ×1; neighbours 5 O at 1.75–1.99 Å
O ×1; neighbours 1 W at 1.92 Å, 2 Zn at 1.96–2.15 Å, 1 Bi at 2.64 Å
O ×1; neighbours 1 W at 1.98 Å, 1 Zn at 2.03 Å, 1 Bi at 2.15 Å
O ×1; neighbours 1 W at 1.75 Å, 1 Zn at 2.01 Å
O ×1; neighbours 1 W at 1.92 Å, 2 Zn at 1.93–2.26 Å, 1 Bi at 2.76 Å
O ×1; neighbours 1 W at 1.99 Å, 1 Zn at 2.03 Å, 1 Bi at 2.15 Å
O ×1; neighbours 2 Zn at 1.93–2.06 Å, 1 Bi at 2.14 Å
Volume 146.3 Å³ per formula unit, formation energy -370 kcal/mol

---

### MgCu2O2
Space group Cm (No. 8), 10 atoms in the conventional cell
Cell: a = 5.490 Å, b = 3.628 Å, c = 6.615 Å, β = 111.11 °
Mg ×2; neighbours 4 O at 2.00–2.04 Å
Cu ×2; neighbours 2 O at 1.85–1.88 Å
Cu ×2; neighbours 3 O at 1.86–2.41 Å
O ×2; neighbours 1 Cu at 1.85 Å, 3 Mg at 2.00–2.04 Å
O ×2; neighbours 4 Cu at 1.86–2.41 Å, 1 Mg at 2.00 Å
Volume 61.5 Å³ per formula unit, formation energy -165 kcal/mol

---

### MgY
Space group Fm-3m (No. 225), 8 atoms in the conventional cell
Cell: a = 6.190 Å
Y ×4; neighbours 6 Mg at 3.10 Å, 12 Y at 4.38 Å
Mg ×4; neighbours 6 Y at 3.10 Å
Volume 59.3 Å³ per formula unit, formation energy 16 kcal/mol

# Relaxed crystal structures (±0.05 eV per atom)

Ca2Ge
Space group Fm-3m (No. 225), 12 atoms in the conventional cell
Cell: a = 7.165 Å
Ca ×8 at 0.2500 0.2500 0.2500
Ge ×4 at 0.5000 0.0000 0.0000
Volume 91.9 Å³ per formula unit, formation energy -1.92 eV per formula unit

---

Co6O7F5
Space group Cm (No. 8), 36 atoms in the conventional cell
Cell: a = 8.858 Å, b = 6.008 Å, c = 7.403 Å, β = 116.22 °
Co ×2 at 0.1675 0.5000 0.1662
Co ×2 at 0.6549 0.0000 0.6696
Co ×2 at 0.3359 0.0000 0.3417
Co ×2 at 0.3425 0.0000 0.8125
Co ×2 at 0.4964 0.5000 0.5048
Co ×2 at 0.5044 0.5000 0.0001
O ×4 at 0.6635 0.3044 0.6672
O ×4 at 0.3332 0.3064 0.3368
O ×2 at 0.4336 0.0000 0.6164
O ×4 at 0.5039 0.1965 0.9947
F ×2 at 0.0518 0.5000 0.3599
F ×2 at 0.3870 0.5000 0.7024
F ×2 at 0.7415 0.5000 0.0539
F ×2 at 0.7740 0.0000 0.9712
F ×2 at 0.1143 0.0000 0.3040
Volume 176.7 Å³ per formula unit, formation energy -25.64 eV per formula unit